Crystal structures (computed, machine-learned potential, ±6 kJ/mol per atom)

### RbNp3
Space group I4/mmm (No. 139), 8 atoms in the conventional cell
Cell: a = 5.053 Å, c = 10.296 Å
Rb ×2 at 0.5000 0.5000 0.5000; neighbours 12 Np at 3.57–3.61 Å, 4 Rb at 5.05 Å
Np ×4 at 0.0000 0.5000 0.2500; neighbours 8 Np at 3.57–3.61 Å, 4 Rb at 3.61 Å
Np ×2 at 0.5000 0.5000 0.0000; neighbours 4 Rb at 3.57 Å, 8 Np at 3.61 Å
Volume 131.4 Å³ per formula unit, formation energy 458 kJ/mol

### U7Se12O2
Space group P-6 (No. 174), 21 atoms in the conventional cell
Cell: a = 11.252 Å, c = 4.165 Å
U ×3 at 0.1700 0.7189 0.0000; neighbours 1 O at 2.19 Å, 8 Se at 2.87–3.08 Å
U ×3 at 0.4477 0.1740 0.5000; neighbours 1 O at 2.21 Å, 8 Se at 2.89–3.11 Å
U ×1 at 0.0000 0.0000 0.5000; neighbours 9 Se at 2.86–3.16 Å
Se ×3 at 0.0153 0.7541 0.5000; neighbours 4 U at 2.86–2.89 Å
Se ×3 at 0.2171 0.0120 0.0000; neighbours 5 U at 3.07–3.16 Å
Se ×3 at 0.5125 0.3937 0.0000; neighbours 5 U at 2.98–3.03 Å
Se ×3 at 0.3786 0.8817 0.5000; neighbours 5 U at 2.98–3.08 Å
O ×1 at 0.3333 0.6667 0.0000; neighbours 3 U at 2.19 Å
O ×1 at 0.6667 0.3333 0.5000; neighbours 3 U at 2.21 Å
Volume 456.7 Å³ per formula unit, formation energy -3864 kJ/mol

### NaBa3Sm3Si6O20
Space group Ama2 (No. 40), 132 atoms in the conventional cell
Cell: a = 14.724 Å, b = 23.941 Å, c = 5.538 Å
Ba ×4 at 0.7500 0.4173 0.4310; neighbours 8 O at 2.64–3.58 Å
Ba ×8 at 0.1136 0.2436 0.9291; neighbours 9 O at 2.61–3.32 Å
Na ×4 at 0.2500 0.3878 0.8570; neighbours 6 O at 2.37–2.81 Å
Sm ×8 at 0.9680 0.3893 0.0021; neighbours 7 O at 2.28–2.56 Å
Sm ×4 at 0.0000 0.0000 0.0064; neighbours 8 O at 2.30–2.63 Å
Si ×4 at 0.7500 0.3186 0.9630; neighbours 4 O at 1.60–1.68 Å
Si ×8 at 0.0569 0.3486 0.4640; neighbours 4 O at 1.61–1.65 Å
Si ×8 at 0.1405 0.0001 0.4416; neighbours 4 O at 1.61–1.65 Å
Si ×4 at 0.2500 0.3113 0.4069; neighbours 4 O at 1.58–1.65 Å
O ×8 at 0.0316 0.4108 0.3785; neighbours 1 Si at 1.61 Å, 2 Sm at 2.30–2.34 Å
O ×8 at 0.0322 0.3107 0.2309; neighbours 1 Si at 1.62 Å, 1 Sm at 2.46 Å, 2 Ba at 2.61–2.74 Å
O ×4 at 0.2500 0.4846 0.9435; neighbours 2 Si at 1.65 Å, 1 Na at 2.37 Å, 1 Ba at 3.58 Å
O ×8 at 0.1652 0.3434 0.5361; neighbours 2 Si at 1.63–1.65 Å, 1 Na at 2.42 Å, 1 Ba at 3.32 Å
O ×4 at 0.7500 0.2505 0.0384; neighbours 2 Si at 1.65–1.68 Å, 2 Ba at 2.96 Å
O ×8 at 0.1100 0.0266 0.6976; neighbours 1 Si at 1.62 Å, 2 Sm at 2.44–2.56 Å, 1 Ba at 2.78 Å
O ×8 at 0.0017 0.3265 0.6970; neighbours 1 Si at 1.61 Å, 1 Sm at 2.32 Å, 2 Ba at 2.81–2.88 Å
O ×8 at 0.8377 0.3438 0.1031; neighbours 1 Si at 1.62 Å, 1 Sm at 2.28 Å, 2 Ba at 2.84–2.86 Å
O ×8 at 0.8812 0.4514 0.7410; neighbours 1 Si at 1.64 Å, 2 Sm at 2.44–2.47 Å, 1 Ba at 2.71 Å
O ×4 at 0.7500 0.3223 0.6742; neighbours 1 Si at 1.60 Å, 3 Ba at 2.64–2.89 Å
O ×8 at 0.0843 0.4461 0.8553; neighbours 1 Si at 1.61 Å, 2 Sm at 2.33–2.63 Å, 1 Na at 2.81 Å
O ×4 at 0.2500 0.3101 0.1217; neighbours 1 Si at 1.58 Å, 1 Na at 2.37 Å, 2 Ba at 2.78 Å
Volume 488.1 Å³ per formula unit, formation energy -10957 kJ/mol

### Ce3SbAs2
Space group Immm (No. 71), 12 atoms in the conventional cell
Cell: a = 4.340 Å, b = 6.179 Å, c = 13.095 Å
Ce ×2 at 0.5000 0.5000 0.0000; neighbours 4 As at 3.06 Å, 2 Sb at 3.09 Å, 12 Ce at 4.24–4.42 Å
Ce ×4 at 0.0000 0.0000 0.1760; neighbours 4 As at 3.01–3.09 Å, 2 Sb at 3.17 Å, 12 Ce at 4.24–4.61 Å
Sb ×2 at 0.5000 0.0000 0.0000; neighbours 6 Ce at 3.09–3.17 Å
As ×4 at 0.0000 0.5000 0.1645; neighbours 6 Ce at 3.01–3.09 Å
Volume 175.6 Å³ per formula unit, formation energy -917 kJ/mol

### MnPSe3
Space group R-3 (No. 148), 30 atoms in the conventional cell
Cell: a = 6.368 Å, c = 20.011 Å
Mn ×6 at 0.6667 0.3333 0.5009; neighbours 6 Se at 2.73 Å
P ×6 at 0.0000 0.0000 0.4448; neighbours 3 Se at 2.19 Å, 1 P at 2.21 Å
Se ×18 at 0.0031 0.3319 0.5850; neighbours 1 P at 2.19 Å, 2 Mn at 2.73 Å
Volume 117.1 Å³ per formula unit, formation energy -262 kJ/mol

### PrPtGe
Space group Pmmn (No. 59), 24 atoms in the conventional cell, origin choice 2
Cell: a = 4.426 Å, b = 14.513 Å, c = 7.568 Å
Pr ×4 at 0.2500 0.4975 0.7081; neighbours 6 Pt at 2.97–3.20 Å, 6 Ge at 3.07–3.27 Å, 8 Pr at 3.65–4.94 Å
Pr ×2 at 0.2500 0.7500 0.7914; neighbours 6 Pt at 3.11–3.15 Å, 6 Ge at 3.18–3.25 Å, 8 Pr at 3.72–4.96 Å
Pr ×2 at 0.2500 0.2500 0.7954; neighbours 6 Ge at 3.04–3.12 Å, 6 Pt at 3.25 Å, 8 Pr at 3.65–4.96 Å
Ge ×4 at 0.2500 0.4015 0.0880; neighbours 4 Pt at 2.56–2.87 Å, 6 Pr at 3.07–3.25 Å
Ge ×4 at 0.2500 0.8442 0.4114; neighbours 3 Pt at 2.57–2.62 Å, 1 Ge at 2.73 Å, 6 Pr at 3.04–3.27 Å
Pt ×4 at 0.2500 0.3587 0.4187; neighbours 3 Ge at 2.57 Å, 6 Pr at 2.97–3.26 Å, 1 Pt at 3.16 Å
Pt ×4 at 0.2500 0.9009 0.0828; neighbours 4 Ge at 2.56–2.87 Å, 6 Pr at 3.06–3.25 Å
Volume 60.8 Å³ per formula unit, formation energy -336 kJ/mol

### NiC8N6
Space group Pmna (No. 53), 30 atoms in the conventional cell
Cell: a = 7.368 Å, b = 5.215 Å, c = 10.320 Å
Ni ×2 at 0.5000 0.5000 0.5000; neighbours 6 N at 2.06–2.10 Å
C ×4 at 0.0000 0.1191 0.7519; neighbours 1 N at 1.16 Å, 1 C at 1.40 Å
C ×4 at 0.0000 0.9241 0.6583; neighbours 3 C at 1.40 Å
C ×8 at 0.1621 0.8133 0.6149; neighbours 1 N at 1.16 Å, 1 C at 1.40 Å
N ×8 at 0.2937 0.7186 0.5764; neighbours 1 C at 1.16 Å, 1 Ni at 2.06 Å
N ×4 at 0.0000 0.2780 0.8306; neighbours 1 C at 1.16 Å, 1 Ni at 2.10 Å
Volume 198.3 Å³ per formula unit, formation energy 637 kJ/mol

### Tl2Cu3AlSe4
Space group P-4m2 (No. 115), 10 atoms in the conventional cell
Cell: a = 3.921 Å, c = 14.153 Å
Al ×1 at 0.0000 0.0000 0.5000; neighbours 4 Se at 2.46 Å
Tl ×2 at 0.0000 0.5000 0.2105; neighbours 8 Se at 3.11–3.80 Å
Cu ×1 at 0.5000 0.5000 0.0000; neighbours 4 Se at 2.51 Å
Cu ×1 at 0.5000 0.5000 0.5000; neighbours 4 Se at 2.46 Å
Cu ×1 at 0.0000 0.0000 0.0000; neighbours 4 Se at 2.51 Å
Se ×2 at 0.5000 0.0000 0.3945; neighbours 2 Cu at 2.46 Å, 2 Al at 2.46 Å, 4 Tl at 3.80 Å
Se ×2 at 0.0000 0.5000 0.8890; neighbours 4 Cu at 2.51 Å, 4 Tl at 3.11 Å
Volume 217.6 Å³ per formula unit, formation energy -452 kJ/mol